# Crystal structures (computed, ±3 kJ/mol per atom)

MnOF
Space group Pna2_1 (No. 33), 12 atoms in the conventional cell
Cell: a = 5.044 Å, b = 5.602 Å, c = 4.413 Å
Mn ×4 at 0.7765 0.8995 0.9841; neighbours 3 O at 1.88–1.98 Å, 3 F at 1.95–2.12 Å
O ×4 at 0.5970 0.6340 0.7724; neighbours 3 Mn at 1.88–1.98 Å
F ×4 at 0.0342 0.3684 0.7435; neighbours 3 Mn at 1.95–2.12 Å
Volume 31.2 Å³ per formula unit, formation energy -671 kJ/mol

---

MnOF
Space group P1 (No. 1), 24 atoms in the conventional cell
Cell: a = 4.469 Å, b = 5.579 Å, c = 10.077 Å, α = 89.71 °, β = 89.12 °, γ = 89.80 °
Mn ×1 at 0.0311 0.1654 0.6149; neighbours 4 O at 1.87–2.14 Å, 2 F at 1.96–2.28 Å
Mn ×1 at 0.9999 0.8449 0.3641; neighbours 3 O at 1.89–1.97 Å, 3 F at 2.00–2.11 Å
Mn ×1 at 0.0047 0.1497 0.1137; neighbours 3 O at 1.90–1.98 Å, 3 F at 1.94–2.12 Å
Mn ×1 at 0.0436 0.8661 0.8642; neighbours 2 O at 1.85–1.88 Å, 4 F at 1.94–2.11 Å
Mn ×1 at 0.5063 0.3502 0.8846; neighbours 3 O at 1.88–1.92 Å, 3 F at 2.04–2.08 Å
Mn ×1 at 0.5050 0.3435 0.3864; neighbours 3 O at 1.88–1.98 Å, 3 F at 1.96–2.07 Å
Mn ×1 at 0.5129 0.6486 0.1387; neighbours 3 O at 1.87–1.99 Å, 3 F at 1.94–2.12 Å
Mn ×1 at 0.4942 0.6363 0.6319; neighbours 3 O at 1.85–1.97 Å, 3 F at 1.97–2.13 Å
O ×1 at 0.2174 0.1064 0.4509; neighbours 3 Mn at 1.87–1.97 Å
O ×1 at 0.2299 0.1186 0.9536; neighbours 3 Mn at 1.88–1.91 Å
O ×1 at 0.2144 0.8814 0.2019; neighbours 3 Mn at 1.89–1.98 Å
O ×1 at 0.2439 0.8976 0.7028; neighbours 3 Mn at 1.85–1.98 Å
O ×1 at 0.2863 0.4100 0.7302; neighbours 3 Mn at 1.85–2.14 Å
O ×1 at 0.7242 0.3802 0.0466; neighbours 3 Mn at 1.92–1.99 Å
O ×1 at 0.7154 0.6133 0.2982; neighbours 3 Mn at 1.87–1.98 Å
O ×1 at 0.7187 0.3750 0.5441; neighbours 3 Mn at 1.88–1.97 Å
F ×1 at 0.2516 0.3768 0.2303; neighbours 3 Mn at 1.96–2.12 Å
F ×1 at 0.2287 0.6028 0.4697; neighbours 3 Mn at 2.00–2.07 Å
F ×1 at 0.2724 0.6240 0.9805; neighbours 3 Mn at 1.94–2.08 Å
F ×1 at 0.7655 0.6239 0.8042; neighbours 3 Mn at 1.94–2.13 Å
F ×1 at 0.7442 0.1109 0.2682; neighbours 3 Mn at 1.94–2.11 Å
F ×1 at 0.7645 0.8788 0.0151; neighbours 3 Mn at 1.95–2.12 Å
F ×1 at 0.7778 0.1316 0.7742; neighbours 3 Mn at 1.96–2.11 Å
F ×1 at 0.7471 0.8640 0.5311; neighbours 3 Mn at 1.97–2.28 Å
Volume 31.4 Å³ per formula unit, formation energy -668 kJ/mol

---

Mn3O4F2
Space group C2/m (No. 12), 36 atoms in the conventional cell
Cell: a = 6.619 Å, b = 6.181 Å, c = 8.873 Å, β = 90.61 °
Mn ×4 at 0.9915 0.0000 0.3236; neighbours 3 O at 1.87–1.89 Å, 3 F at 1.93–2.11 Å
Mn ×2 at 0.5000 0.5000 0.0000; neighbours 4 O at 1.90–1.93 Å, 2 F at 2.11 Å
Mn ×2 at 0.5000 0.0000 0.5000; neighbours 4 O at 1.94 Å, 2 F at 2.07 Å
Mn ×4 at 0.5237 0.0000 0.1656; neighbours 5 O at 1.88–1.90 Å, 1 F at 1.95 Å
O ×4 at 0.1922 0.0000 0.8384; neighbours 3 Mn at 1.87–1.93 Å
O ×8 at 0.5127 0.8052 0.3294; neighbours 3 Mn at 1.89–1.94 Å
O ×4 at 0.5000 0.8071 0.0000; neighbours 3 Mn at 1.90 Å
F ×4 at 0.2290 0.0000 0.1670; neighbours 3 Mn at 1.95–2.11 Å
F ×4 at 0.1871 0.0000 0.4871; neighbours 3 Mn at 1.93–2.07 Å
Volume 90.7 Å³ per formula unit, formation energy -1871 kJ/mol

---

MnOF
Space group Ama2 (No. 40), 48 atoms in the conventional cell
Cell: a = 12.505 Å, b = 6.382 Å, c = 6.355 Å
Mn ×4 at 0.0000 0.0000 0.0289; neighbours 3 O at 1.88–1.90 Å, 3 F at 1.92–2.18 Å
Mn ×4 at 0.7500 0.0081 0.9693; neighbours 3 O at 1.85–1.97 Å, 3 F at 1.92–2.11 Å
Mn ×8 at 0.3759 0.0284 0.5004; neighbours 3 O at 1.86–1.95 Å, 3 F at 1.94–2.15 Å
O ×8 at 0.3797 0.3202 0.5025; neighbours 3 Mn at 1.86–1.97 Å
O ×4 at 0.7500 0.9790 0.6800; neighbours 3 Mn at 1.85–1.95 Å
O ×4 at 0.0000 0.0000 0.3248; neighbours 3 Mn at 1.88–1.92 Å
F ×8 at 0.8693 0.2750 0.4973; neighbours 3 Mn at 1.94–2.18 Å
F ×4 at 0.0000 0.0000 0.7262; neighbours 3 Mn at 1.92–2.12 Å
F ×4 at 0.7500 0.9805 0.2703; neighbours 3 Mn at 1.92–2.15 Å
Volume 31.7 Å³ per formula unit, formation energy -679 kJ/mol